Crystal structure (calculated, ±1.2 kcal/mol per atom)

Mn5Fe5Si6
Space group Amm2 (No. 38), 32 atoms in the conventional cell
Cell: a = 4.720 Å, b = 11.764 Å, c = 6.923 Å
Mn ×4 at 0.0000 0.8833 0.8819
Mn ×2 at 0.5000 0.0000 0.7556
Mn ×4 at 0.5000 0.6153 0.6143
Fe ×8 at 0.7498 0.8307 0.5013
Fe ×2 at 0.0000 0.0000 0.2510
Si ×2 at 0.0000 0.0000 0.5935
Si ×4 at 0.0000 0.1968 0.2028
Si ×2 at 0.5000 0.0000 0.4023
Si ×4 at 0.5000 0.7988 0.7975
Volume 192.2 Å³ per formula unit, formation energy -119 kcal/mol

* * *

Crystal structures (±0.07 eV per atom)

ThFe4P12
Space group Im-3 (No. 204), 34 atoms in the conventional cell
Cell: a = 7.777 Å
Th ×2 at 0.0000 0.0000 0.0000
Fe ×8 at 0.7500 0.2500 0.2500
P ×24 at 0.6479 0.0000 0.1507
Volume 235.1 Å³ per formula unit, formation energy -11.04 eV per formula unit

---

Al9SiC7N
Space group P3m1 (No. 156), 18 atoms in the conventional cell
Cell: a = 3.298 Å, c = 21.663 Å
Al ×1 at 0.6667 0.3333 0.3377
Al ×1 at 0.6667 0.3333 0.8470
Al ×1 at 0.0000 0.0000 0.2328
Al ×1 at 0.3333 0.6667 0.7620
Al ×1 at 0.6667 0.3333 0.1485
Al ×1 at 0.6667 0.3333 0.6572
Al ×1 at 0.0000 0.0000 0.4535
Al ×1 at 0.3333 0.6667 0.9526
Al ×1 at 0.0000 0.0000 0.0448
Si ×1 at 0.3333 0.6667 0.5469
C ×1 at 0.6667 0.3333 0.2495
C ×1 at 0.6667 0.3333 0.7483
C ×1 at 0.0000 0.0000 0.1332
C ×1 at 0.3333 0.6667 0.6260
C ×1 at 0.6667 0.3333 0.4997
C ×1 at 0.6667 0.3333 0.9995
C ×1 at 0.3333 0.6667 0.8646
N ×1 at 0.0000 0.0000 0.3701
Volume 204.1 Å³ per formula unit, formation energy -4.58 eV per formula unit

---

CoH16C3N8O7
Space group Cc (No. 9), 140 atoms in the conventional cell
Cell: a = 12.006 Å, b = 10.825 Å, c = 10.086 Å, β = 120.26 °
Co ×4 at 0.4992 0.4218 0.9983
H ×4 at 0.2022 0.8122 0.0047
H ×4 at 0.1643 0.9308 0.8875
H ×4 at 0.3533 0.9938 0.1086
H ×4 at 0.4992 0.6441 0.8907
H ×4 at 0.9015 0.0599 0.7376
H ×4 at 0.3018 0.7166 0.8289
H ×4 at 0.7799 0.8103 0.7747
H ×4 at 0.4049 0.2611 0.7626
H ×4 at 0.3545 0.0997 0.8676
H ×4 at 0.5713 0.8868 0.0767
H ×4 at 0.4845 0.9033 0.8899
H ×4 at 0.6286 0.9773 0.9870
H ×4 at 0.7298 0.7909 0.0316
H ×4 at 0.6194 0.7906 0.8498
H ×4 at 0.5589 0.6973 0.1821
H ×4 at 0.5870 0.8108 0.2895
C ×4 at 0.2358 0.0526 0.1885
C ×4 at 0.7893 0.0744 0.9552
C ×4 at 0.4868 0.1701 0.0743
N ×4 at 0.1739 0.9025 0.9894
N ×4 at 0.2706 0.9737 0.1099
N ×4 at 0.4284 0.5782 0.8492
N ×4 at 0.8194 0.1246 0.8522
N ×4 at 0.3741 0.2845 0.8372
N ×4 at 0.3816 0.1800 0.9261
N ×4 at 0.5788 0.8975 0.9803
N ×4 at 0.6332 0.7864 0.9583
O ×4 at 0.1228 0.0443 0.1698
O ×4 at 0.3210 0.1247 0.2832
O ×4 at 0.8462 0.9766 0.0266
O ×4 at 0.7008 0.1263 0.9681
O ×4 at 0.5525 0.2672 0.1359
O ×4 at 0.5059 0.0674 0.1385
O ×4 at 0.5232 0.7761 0.1899
Volume 283.1 Å³ per formula unit, formation energy -19.71 eV per formula unit

---

Na2Tl2B10O17
Space group C2/c (No. 15), 124 atoms in the conventional cell
Cell: a = 21.609 Å, b = 6.423 Å, c = 10.881 Å, β = 106.50 °
Na ×8 at 0.2334 0.0472 0.1853
Tl ×8 at 0.0684 0.1908 0.0797
B ×8 at 0.3568 0.8332 0.8648
B ×8 at 0.1531 0.1311 0.8413
B ×8 at 0.4458 0.1757 0.2659
B ×8 at 0.1623 0.2346 0.4269
B ×8 at 0.1828 0.4142 0.0019
O ×4 at 0.0000 0.4194 0.7500
O ×8 at 0.4219 0.8947 0.8608
O ×8 at 0.1798 0.2298 0.7492
O ×8 at 0.1831 0.2084 0.9735
O ×8 at 0.4171 0.3307 0.1846
O ×8 at 0.3625 0.6927 0.9750
O ×8 at 0.1755 0.5312 0.6179
O ×8 at 0.3341 0.5936 0.1635
O ×8 at 0.3143 0.0667 0.5862
Volume 362.0 Å³ per formula unit, formation energy -78.28 eV per formula unit

---

KCoHoSi2O7
Space group P1 (No. 1), 24 atoms in the conventional cell
Cell: a = 6.135 Å, b = 6.552 Å, c = 8.480 Å, α = 104.77 °, β = 103.79 °, γ = 102.80 °
K ×1 at 0.3708 0.1694 0.7639
K ×1 at 0.7484 0.6278 0.1821
Ho ×1 at 0.7287 0.7110 0.7468
Ho ×1 at 0.3074 0.2831 0.3114
Co ×1 at 0.3008 0.7598 0.9900
Co ×1 at 0.8031 0.1596 0.5245
Si ×1 at 0.9549 0.3198 0.9029
Si ×1 at 0.1110 0.6261 0.5953
Si ×1 at 0.3099 0.8311 0.3597
Si ×1 at 0.7488 0.1108 0.1410
O ×1 at 0.7841 0.4704 0.8740
O ×1 at 0.9567 0.2632 0.0863
O ×1 at 0.6369 0.8741 0.9858
O ×1 at 0.8484 0.0827 0.7441
O ×1 at 0.2236 0.4433 0.9347
O ×1 at 0.1314 0.7989 0.7780
O ×1 at 0.8390 0.4733 0.5420
O ×1 at 0.3201 0.5103 0.5994
O ×1 at 0.4629 0.0882 0.4707
O ×1 at 0.4526 0.6537 0.3504
O ×1 at 0.1169 0.7647 0.4588
O ×1 at 0.1830 0.8603 0.1796
O ×1 at 0.9135 0.1074 0.3212
O ×1 at 0.5413 0.2167 0.1575
Volume 152.7 Å³ per formula unit, formation energy -34.73 eV per formula unit

---

Sm3WCl3O6
Space group P6_3/m (No. 176), 26 atoms in the conventional cell
Cell: a = 9.129 Å, c = 5.271 Å
Sm ×6 at 0.0910 0.6864 0.7500
W ×2 at 0.6667 0.3333 0.7500
Cl ×6 at 0.2402 0.0490 0.7500
O ×12 at 0.5224 0.3634 0.5162
Volume 190.2 Å³ per formula unit, formation energy -40.69 eV per formula unit

---

Ca2PdPt
Space group Fm-3m (No. 225), 16 atoms in the conventional cell
Cell: a = 6.933 Å
Ca ×8 at 0.2500 0.7500 0.7500
Pd ×4 at 0.0000 0.5000 0.5000
Pt ×4 at 0.5000 0.0000 0.0000
Volume 83.3 Å³ per formula unit, formation energy -2.70 eV per formula unit

---

Nd12Ni6Sn
Space group Im-3 (No. 204), 38 atoms in the conventional cell
Cell: a = 9.878 Å
Nd ×24 at 0.8133 0.0000 0.3031
Ni ×12 at 0.0000 0.8759 0.5000
Sn ×2 at 0.5000 0.5000 0.5000
Volume 482.0 Å³ per formula unit, formation energy -6.54 eV per formula unit